Crystal structure (calculated, ±0.7 kcal/mol per atom)

LiBa2C2O6
Space group P1 (No. 1), 11 atoms in the conventional cell
Cell: a = 4.118 Å, b = 5.635 Å, c = 6.572 Å, α = 74.20 °, β = 81.17 °, γ = 87.92 °
Ba ×1; neighbours 10 O at 2.69–3.18 Å
Ba ×1; neighbours 10 O at 2.66–3.02 Å
Li ×1; neighbours 3 O at 1.88–1.93 Å
C ×1; neighbours 3 O at 1.36–1.39 Å
C ×1; neighbours 3 O at 1.28 Å
O ×1; neighbours 1 C at 1.37 Å, 1 Li at 1.88 Å, 3 Ba at 2.69–2.89 Å
O ×1; neighbours 1 C at 1.39 Å, 1 Li at 1.93 Å, 3 Ba at 2.83–2.95 Å
O ×1; neighbours 1 C at 1.36 Å, 4 Ba at 2.66–3.18 Å
O ×1; neighbours 1 C at 1.28 Å, 4 Ba at 2.77–3.02 Å
O ×1; neighbours 1 C at 1.28 Å, 3 Ba at 2.72–3.00 Å
O ×1; neighbours 1 C at 1.29 Å, 1 Li at 1.90 Å, 3 Ba at 2.76–3.18 Å
Volume 145.0 Å³ per formula unit, formation energy -563 kcal/mol